Crystal structures (calculated, ±1.2 kcal/mol per atom)

### Ba2YTi3O7
Space group Pmmm (No. 47), 13 atoms in the conventional cell
Cell: a = 3.923 Å, b = 3.962 Å, c = 11.406 Å
Ba ×2 at 0.5000 0.5000 0.8218; neighbours 10 O at 2.79–2.95 Å
Y ×1 at 0.5000 0.5000 0.5000; neighbours 8 O at 2.46 Å
Ti ×2 at 0.0000 0.0000 0.6338; neighbours 5 O at 1.96–2.23 Å
Ti ×1 at 0.0000 0.0000 0.0000; neighbours 4 O at 1.95–1.98 Å
O ×1 at 0.0000 0.5000 0.0000; neighbours 2 Ti at 1.98 Å, 4 Ba at 2.83 Å
O ×2 at 0.5000 0.0000 0.6296; neighbours 2 Ti at 1.96 Å, 2 Y at 2.47 Å, 2 Ba at 2.95 Å
O ×2 at 0.0000 0.5000 0.6299; neighbours 2 Ti at 1.98 Å, 2 Y at 2.46 Å, 2 Ba at 2.94 Å
O ×2 at 0.0000 0.0000 0.8291; neighbours 2 Ti at 1.95–2.23 Å, 4 Ba at 2.79 Å
Volume 177.3 Å³ per formula unit, formation energy -939 kcal/mol

### Rb2PdN4O12
Space group P2_1/c (No. 14), 38 atoms in the conventional cell
Cell: a = 7.789 Å, b = 7.742 Å, c = 9.747 Å, β = 101.10 °
Rb ×4 at 0.3477 0.5683 0.6793; neighbours 10 O at 2.84–3.32 Å
Pd ×2 at 0.0000 0.0000 0.5000; neighbours 4 O at 1.99 Å
N ×4 at 0.8267 0.4625 0.7165; neighbours 3 O at 1.22–1.31 Å
N ×4 at 0.3310 0.1460 0.4817; neighbours 3 O at 1.23–1.30 Å
O ×4 at 0.4569 0.1697 0.4248; neighbours 1 N at 1.23 Å, 2 Rb at 2.84–3.01 Å
O ×4 at 0.8398 0.1093 0.3393; neighbours 1 N at 1.31 Å, 1 Pd at 1.99 Å, 1 Rb at 2.88 Å
O ×4 at 0.6804 0.7948 0.4036; neighbours 1 N at 1.23 Å, 2 Rb at 2.92–3.23 Å
O ×4 at 0.9292 0.9250 0.1973; neighbours 1 N at 1.22 Å, 1 Rb at 3.30 Å
O ×4 at 0.2945 0.5916 0.3741; neighbours 1 N at 1.24 Å, 3 Rb at 2.93–3.32 Å
O ×4 at 0.2063 0.4491 0.9131; neighbours 1 N at 1.30 Å, 1 Pd at 1.99 Å, 1 Rb at 2.87 Å
Volume 288.4 Å³ per formula unit, formation energy -306 kcal/mol

### YPb2
Space group Cmcm (No. 63), 12 atoms in the conventional cell
Cell: a = 4.469 Å, b = 16.507 Å, c = 4.401 Å
Y ×4 at 0.5000 0.4024 0.2500; neighbours 10 Pb at 3.18–3.51 Å, 6 Y at 3.90–4.47 Å
Pb ×4 at 0.0000 0.4339 0.7500; neighbours 2 Pb at 3.10 Å, 6 Y at 3.18–3.51 Å
Pb ×4 at 0.5000 0.2491 0.7500; neighbours 4 Pb at 3.14 Å, 4 Y at 3.35 Å
Volume 81.2 Å³ per formula unit, formation energy -38 kcal/mol


Crystal structures (±0.05 eV per atom)

### Li9Cr5Si2O16
Space group P2/m (No. 10), 32 atoms in the conventional cell
Cell: a = 4.926 Å, b = 11.312 Å, c = 4.982 Å, β = 109.14 °
Li ×2 at 0.0000 0.3848 0.5000
Li ×2 at 0.0000 0.1254 0.5000
Li ×2 at 0.5000 0.2588 0.5000
Li ×1 at 0.5000 0.0000 0.5000
Li ×1 at 0.0000 0.5000 0.0000
Li ×1 at 0.5000 0.5000 0.5000
Cr ×2 at 0.0000 0.2576 0.0000
Cr ×1 at 0.0000 0.0000 0.0000
Cr ×2 at 0.5000 0.1291 0.0000
Si ×2 at 0.5000 0.3826 0.0000
O ×4 at 0.7254 0.3740 0.7877
O ×4 at 0.7586 0.1271 0.7695
O ×4 at 0.7300 0.2645 0.2188
O ×2 at 0.7399 0.0000 0.2291
O ×2 at 0.7077 0.5000 0.2136
Volume 262.3 Å³ per formula unit, formation energy -81.02 eV per formula unit

### Pb2As2S5
Space group P2_1 (No. 4), 72 atoms in the conventional cell
Cell: a = 7.829 Å, b = 25.611 Å, c = 8.335 Å, β = 90.47 °
As ×2 at 0.0418 0.4503 0.0513
As ×2 at 0.8036 0.3478 0.8635
As ×2 at 0.9433 0.9605 0.3852
As ×2 at 0.3839 0.3622 0.1258
As ×2 at 0.5441 0.6430 0.6721
As ×2 at 0.3828 0.3526 0.5450
As ×2 at 0.5549 0.6346 0.1296
As ×2 at 0.1339 0.2345 0.3817
Pb ×2 at 0.9830 0.5961 0.8901
Pb ×2 at 0.7140 0.2301 0.0962
Pb ×2 at 0.5340 0.9965 0.1321
Pb ×2 at 0.3103 0.7254 0.3761
Pb ×2 at 0.4771 0.4983 0.3726
Pb ×2 at 0.9583 0.5979 0.3862
Pb ×2 at 0.1653 0.2551 0.8547
Pb ×2 at 0.8145 0.3743 0.3623
S ×2 at 0.1085 0.9830 0.1662
S ×2 at 0.8900 0.4863 0.4144
S ×2 at 0.4608 0.7999 0.6137
S ×2 at 0.4000 0.6113 0.8995
S ×2 at 0.6138 0.1091 0.6779
S ×2 at 0.5615 0.3008 0.8616
S ×2 at 0.2348 0.5294 0.6210
S ×2 at 0.7625 0.8991 0.6605
S ×2 at 0.0579 0.8104 0.9155
S ×2 at 0.3956 0.9180 0.8766
S ×2 at 0.9248 0.1819 0.8804
S ×2 at 0.4243 0.9142 0.3962
S ×2 at 0.7259 0.6926 0.8264
S ×2 at 0.7974 0.0203 0.8975
S ×2 at 0.8987 0.1838 0.3710
S ×2 at 0.2341 0.4019 0.9103
S ×2 at 0.7386 0.5668 0.1255
S ×2 at 0.0564 0.8064 0.3454
S ×2 at 0.2710 0.1952 0.5847
S ×2 at 0.2945 0.0733 0.3697
Volume 208.9 Å³ per formula unit, formation energy -2.98 eV per formula unit

### NdNi4In
Space group F-43m (No. 216), 24 atoms in the conventional cell
Cell: a = 7.083 Å
Nd ×4 at 0.2500 0.7500 0.2500
In ×4 at 0.0000 0.0000 0.0000
Ni ×16 at 0.1264 0.8736 0.6264
Volume 88.8 Å³ per formula unit, formation energy -2.31 eV per formula unit

### Nb6SnTe8
Space group P-3 (No. 147), 15 atoms in the conventional cell
Cell: a = 10.603 Å, c = 3.620 Å
Nb ×6 at 0.3858 0.8980 0.7495
Sn ×1 at 0.0000 0.0000 0.5000
Te ×6 at 0.0638 0.7323 0.7507
Te ×2 at 0.6667 0.3333 0.7508
Volume 352.5 Å³ per formula unit, formation energy -7.76 eV per formula unit

### ZrNi4As2
Space group P4_2/mnm (No. 136), 14 atoms in the conventional cell
Cell: a = 7.049 Å, c = 3.718 Å
Zr ×2 at 0.0000 0.0000 0.0000
Ni ×8 at 0.6563 0.0901 0.5000
As ×4 at 0.2161 0.2161 0.5000
Volume 92.4 Å³ per formula unit, formation energy -4.57 eV per formula unit

### BaH2B2O5
Space group P2/c (No. 13), 60 atoms in the conventional cell
Cell: a = 6.936 Å, b = 7.105 Å, c = 11.837 Å, β = 91.04 °
Ba ×2 at 0.5000 0.3731 0.2500
Ba ×4 at 0.8183 0.7752 0.0530
B ×2 at 0.5000 0.8608 0.2500
B ×4 at 0.6754 0.7615 0.4341
B ×4 at 0.8369 0.0018 0.3022
B ×2 at 0.0000 0.3121 0.2500
H ×4 at 0.6165 0.1176 0.0912
H ×4 at 0.8611 0.5539 0.3803
H ×4 at 0.8529 0.3866 0.1064
O ×4 at 0.5347 0.7321 0.3456
O ×4 at 0.5723 0.2203 0.0433
O ×4 at 0.6661 0.9831 0.2272
O ×4 at 0.7924 0.5826 0.4485
O ×4 at 0.8015 0.9200 0.4157
O ×4 at 0.8792 0.2023 0.3232
O ×4 at 0.8812 0.4452 0.1786
O ×2 at 0.0000 0.9057 0.2500
Volume 97.2 Å³ per formula unit, formation energy -24.94 eV per formula unit

### Sr8Ga16S31
Space group P1 (No. 1), 55 atoms in the conventional cell
Cell: a = 11.071 Å, b = 11.356 Å, c = 11.526 Å, α = 86.86 °, β = 84.92 °, γ = 62.33 °
Sr ×1 at 0.3032 0.7700 0.2869
Sr ×1 at 0.8134 0.2477 0.2518
Sr ×1 at 0.1586 0.2590 0.7458
Sr ×1 at 0.4454 0.2111 0.2039
Sr ×1 at 0.6792 0.7489 0.6985
Sr ×1 at 0.8933 0.7093 0.2687
Sr ×1 at 0.0917 0.7470 0.7566
Sr ×1 at 0.6148 0.2885 0.8326
Ga ×1 at 0.3809 0.6136 0.9698
Ga ×1 at 0.9182 0.4455 0.4633
Ga ×1 at 0.1395 0.4578 0.0161
Ga ×1 at 0.5344 0.5822 0.5155
Ga ×1 at 0.8877 0.0080 0.9966
Ga ×1 at 0.4012 0.9788 0.4816
Ga ×1 at 0.0266 0.0854 0.5418
Ga ×1 at 0.6187 0.9024 0.0282
Ga ×1 at 0.3942 0.0708 0.9578
Ga ×1 at 0.9727 0.9133 0.4774
Ga ×1 at 0.5869 0.0358 0.5117
Ga ×1 at 0.1156 0.9877 0.0271
Ga ×1 at 0.4549 0.4202 0.4617
Ga ×1 at 0.9120 0.5131 0.9438
Ga ×1 at 0.0838 0.5148 0.5326
Ga ×1 at 0.6166 0.5147 0.0236
S ×1 at 0.1644 0.6470 0.0047
S ×1 at 0.4066 0.4867 0.2546
S ×1 at 0.7081 0.6334 0.4604
S ×1 at 0.5785 0.5226 0.2324
S ×1 at 0.1875 0.1536 0.5035
S ×1 at 0.9556 0.9458 0.2759
S ×1 at 0.8435 0.2933 0.5198
S ×1 at 0.9705 0.5594 0.7387
S ×1 at 0.8502 0.8267 0.0129
S ×1 at 0.6882 0.1782 0.0666
S ×1 at 0.4242 0.0108 0.7607
S ×1 at 0.0871 0.0304 0.2354
S ×1 at 0.3565 0.2975 0.9443
S ×1 at 0.5885 0.0531 0.7184
S ×1 at 0.6082 0.2025 0.4058
S ×1 at 0.3599 0.8012 0.5321
S ×1 at 0.3986 0.9802 0.2735
S ×1 at 0.6810 0.6816 0.9643
S ×1 at 0.8763 0.0312 0.7860
S ×1 at 0.6062 0.9113 0.2281
S ×1 at 0.3379 0.8232 0.0213
S ×1 at 0.1643 0.1609 0.9945
S ×1 at 0.9525 0.4279 0.2547
S ×1 at 0.1383 0.6890 0.4928
S ×1 at 0.0626 0.0338 0.7419
S ×1 at 0.8015 0.8561 0.4992
S ×1 at 0.1397 0.4308 0.2225
S ×1 at 0.3916 0.5660 0.7747
S ×1 at 0.3031 0.3636 0.5657
S ×1 at 0.5861 0.5359 0.7122
S ×1 at 0.8320 0.3564 0.9640
Volume 1278.2 Å³ per formula unit, formation energy -58.76 eV per formula unit

### LiCoSiO4
Space group Pna2_1 (No. 33), 28 atoms in the conventional cell
Cell: a = 10.356 Å, b = 5.050 Å, c = 6.473 Å
Li ×4 at 0.5961 0.6912 0.8706
Co ×4 at 0.5918 0.6826 0.3662
Si ×4 at 0.6553 0.1802 0.6194
O ×4 at 0.5851 0.2988 0.8238
O ×4 at 0.5943 0.3183 0.4154
O ×4 at 0.6299 0.8623 0.6064
O ×4 at 0.6900 0.7394 0.1337
Volume 84.6 Å³ per formula unit, formation energy -15.59 eV per formula unit